## Crystal structure (computed, machine-learned potential, ±0.03 eV per atom)

Rb2AgYF6
Space group Fm-3m (No. 225), 40 atoms in the conventional cell
Cell: a = 9.064 Å
Rb ×8 at 0.7500 0.2500 0.7500; neighbours 12 F at 3.21 Å
Y ×4 at 0.5000 0.5000 0.0000; neighbours 6 F at 2.14 Å
Ag ×4 at 0.5000 0.0000 0.0000; neighbours 6 F at 2.39 Å
F ×24 at 0.2636 0.5000 0.0000; neighbours 1 Y at 2.14 Å, 1 Ag at 2.39 Å, 4 Rb at 3.21 Å
Volume 186.2 Å³ per formula unit, formation energy -31.74 eV per formula unit